Relaxed crystal structures (calculated, from a machine-learned potential, ±0.7 kcal/mol per atom)

### SrMg6CrO8
Space group P4/mmm (No. 123), 16 atoms in the conventional cell
Cell: a = 4.452 Å, c = 8.596 Å
Sr ×1 at 0.5000 0.5000 0.0000; neighbours 6 O at 2.23–2.33 Å
Mg ×1 at 0.0000 0.0000 0.0000; neighbours 6 O at 2.16–2.23 Å
Mg ×1 at 0.0000 0.0000 0.5000; neighbours 6 O at 2.13–2.23 Å
Mg ×4 at 0.5000 0.0000 0.2605; neighbours 6 O at 2.06–2.24 Å
Cr ×1 at 0.5000 0.5000 0.5000; neighbours 6 O at 1.97–2.23 Å
O ×2 at 0.5000 0.5000 0.2705; neighbours 1 Cr at 1.97 Å, 4 Mg at 2.23 Å, 1 Sr at 2.33 Å
O ×2 at 0.0000 0.0000 0.2517; neighbours 6 Mg at 2.13–2.23 Å
O ×2 at 0.5000 0.0000 0.0000; neighbours 2 Sr at 2.23 Å, 4 Mg at 2.23 Å
O ×2 at 0.5000 0.0000 0.5000; neighbours 4 Mg at 2.06–2.23 Å, 2 Cr at 2.23 Å
Volume 170.4 Å³ per formula unit, formation energy -1007 kcal/mol
Same arrangement of atoms: Mg6MnCrO8, Mg6CdNbO8, SrMg6HfO8, KMg6GaO8

---

### Sr2MgCrZrO6
Space group P1 (No. 1), 11 atoms in the conventional cell
Cell: a = 5.714 Å, b = 5.761 Å, c = 6.294 Å, α = 91.64 °, β = 115.35 °, γ = 117.61 °
Sr ×1 at 0.5476 0.2377 0.7323; neighbours 7 O at 2.54–3.05 Å
Sr ×1 at 0.3714 0.6171 0.1170; neighbours 6 O at 2.40–2.63 Å
Mg ×1 at 0.8539 0.8996 0.6484; neighbours 4 O at 1.92–1.98 Å
Zr ×1 at 0.9846 0.4745 0.4394; neighbours 5 O at 1.99–2.11 Å
Cr ×1 at 0.0833 0.9999 0.1682; neighbours 4 O at 1.99–2.05 Å
O ×1 at 0.9979 0.7311 0.8910; neighbours 1 Mg at 1.92 Å, 1 Cr at 2.02 Å, 2 Sr at 2.40–2.56 Å
O ×1 at 0.9251 0.2584 0.1493; neighbours 1 Zr at 1.99 Å, 1 Cr at 2.05 Å, 2 Sr at 2.53 Å
O ×1 at 0.4324 0.7663 0.5455; neighbours 1 Mg at 1.93 Å, 1 Zr at 2.07 Å, 2 Sr at 2.59–2.63 Å
O ×1 at 0.5243 0.2807 0.3201; neighbours 1 Cr at 1.99 Å, 1 Zr at 2.07 Å, 2 Sr at 2.57–2.63 Å
O ×1 at 0.9234 0.8072 0.3845; neighbours 1 Mg at 1.98 Å, 1 Cr at 2.03 Å, 1 Zr at 2.11 Å, 2 Sr at 2.48–2.91 Å
O ×1 at 0.0956 0.2964 0.7113; neighbours 1 Mg at 1.96 Å, 1 Zr at 2.04 Å, 3 Sr at 2.45–3.05 Å
Volume 159.1 Å³ per formula unit, formation energy -736 kcal/mol

---

### Mg2CrTaO6
Space group P2_1/m (No. 11), 20 atoms in the conventional cell
Cell: a = 5.091 Å, b = 7.478 Å, c = 5.302 Å, β = 90.17 °
Mg ×2 at 0.4990 0.2500 0.9595; neighbours 6 O at 1.99–2.57 Å
Mg ×2 at 0.0130 0.2500 0.4311; neighbours 6 O at 2.05–2.45 Å
Ta ×2 at 0.5000 0.0000 0.5000; neighbours 6 O at 1.95–2.01 Å
Cr ×2 at 0.0000 0.0000 0.0000; neighbours 6 O at 1.98–2.01 Å
O ×2 at 0.3677 0.7500 0.4372; neighbours 2 Ta at 2.01 Å, 2 Mg at 2.06–2.21 Å
O ×2 at 0.8741 0.2500 0.0676; neighbours 2 Mg at 1.99–2.05 Å, 2 Cr at 2.01 Å
O ×4 at 0.6775 0.5676 0.8124; neighbours 1 Ta at 1.95 Å, 1 Cr at 1.98 Å, 2 Mg at 2.03–2.45 Å
O ×4 at 0.1821 0.4332 0.6822; neighbours 1 Ta at 1.95 Å, 1 Cr at 1.99 Å, 2 Mg at 2.09–2.57 Å
Volume 100.9 Å³ per formula unit, formation energy -663 kcal/mol

---

### MgTb2Cr2O8
Space group C2 (No. 5), 26 atoms in the conventional cell
Cell: a = 6.506 Å, b = 14.157 Å, c = 4.983 Å, β = 129.41 °
Tb ×2 at 0.5000 0.3478 0.0000; neighbours 6 O at 2.19–2.43 Å
Tb ×2 at 0.5000 0.6685 0.5000; neighbours 6 O at 2.21–2.30 Å
Mg ×2 at 0.0000 0.5172 0.0000; neighbours 4 O at 1.94–1.97 Å
Cr ×2 at 0.0000 0.3206 0.0000; neighbours 6 O at 1.85–2.09 Å
Cr ×2 at 0.0000 0.6835 0.5000; neighbours 6 O at 1.85–2.18 Å
O ×4 at 0.7955 0.4146 0.9844; neighbours 1 Cr at 1.85 Å, 1 Mg at 1.94 Å, 1 Tb at 2.19 Å
O ×4 at 0.7611 0.7240 0.0395; neighbours 2 Cr at 1.87–2.09 Å, 2 Tb at 2.22–2.43 Å
O ×4 at 0.1650 0.5948 0.4203; neighbours 1 Cr at 1.85 Å, 1 Mg at 1.97 Å, 1 Tb at 2.21 Å
O ×4 at 0.2334 0.2843 0.4708; neighbours 2 Cr at 1.88–2.18 Å, 2 Tb at 2.23–2.30 Å
Volume 177.3 Å³ per formula unit, formation energy -835 kcal/mol

---

### Mg4Cr5Te3O18
Space group C2/c (No. 15), 120 atoms in the conventional cell
Cell: a = 14.589 Å, b = 9.022 Å, c = 10.297 Å, β = 96.26 °
Mg ×8 at 0.7051 0.6399 0.9337; neighbours 4 O at 1.92–1.97 Å
Mg ×8 at 0.0231 0.3447 0.0263; neighbours 6 O at 1.95–2.42 Å
Cr ×8 at 0.1549 0.1665 0.2691; neighbours 6 O at 1.95–2.11 Å
Cr ×8 at 0.8340 0.3124 0.9592; neighbours 6 O at 1.98–2.02 Å
Cr ×4 at 0.0000 0.8316 0.2500; neighbours 6 O at 1.95–2.03 Å
Te ×8 at 0.1515 0.5098 0.2910; neighbours 5 O at 1.91–2.25 Å
Te ×4 at 0.5000 0.5000 0.0000; neighbours 6 O at 2.06–2.10 Å
O ×8 at 0.2744 0.6894 0.3793; neighbours 1 Cr at 1.95 Å, 2 Mg at 1.96 Å
O ×8 at 0.0819 0.1702 0.4353; neighbours 2 Cr at 2.01–2.11 Å, 1 Te at 2.10 Å, 1 Mg at 2.26 Å
O ×8 at 0.0774 0.3277 0.6765; neighbours 2 Cr at 2.01–2.03 Å, 1 Te at 2.10 Å, 1 Mg at 2.42 Å
O ×8 at 0.4250 0.5050 0.8185; neighbours 2 Cr at 2.01–2.08 Å, 1 Te at 2.06 Å
O ×8 at 0.0853 0.5245 0.9554; neighbours 2 Mg at 2.00–2.03 Å, 1 Cr at 2.02 Å, 1 Te at 2.06 Å
O ×8 at 0.0709 0.8289 0.4223; neighbours 1 Cr at 1.95 Å, 2 Mg at 1.97–2.06 Å, 1 Te at 2.07 Å
O ×8 at 0.7522 0.4626 0.8618; neighbours 1 Mg at 1.92 Å, 2 Cr at 2.00 Å, 1 Te at 2.23 Å
O ×8 at 0.0877 0.3474 0.2026; neighbours 1 Te at 1.91 Å, 1 Mg at 1.95 Å, 1 Cr at 1.99 Å
O ×8 at 0.2309 0.3146 0.3817; neighbours 3 Cr at 1.98–2.02 Å, 1 Te at 2.25 Å
Volume 336.8 Å³ per formula unit, formation energy -1411 kcal/mol

---

### MgCrW2TeO12
Space group P1 (No. 1), 17 atoms in the conventional cell
Cell: a = 5.061 Å, b = 5.304 Å, c = 7.305 Å, α = 86.57 °, β = 89.96 °, γ = 89.20 °
Mg ×1 at 0.0014 0.6029 0.8037; neighbours 6 O at 1.98–2.18 Å
Cr ×1 at 0.0246 0.0346 0.9984; neighbours 6 O at 1.70–2.10 Å
Te ×1 at 0.4990 0.5026 0.5109; neighbours 6 O at 1.88–1.93 Å
W ×1 at 0.9988 0.0174 0.4872; neighbours 6 O at 1.79–2.09 Å
W ×1 at 0.5164 0.5286 0.0183; neighbours 6 O at 1.78–2.10 Å
O ×1 at 0.6911 0.1977 0.5596; neighbours 1 Te at 1.89 Å, 1 W at 1.91 Å
O ×1 at 0.8994 0.0072 0.2533; neighbours 1 W at 1.79 Å, 1 Cr at 1.96 Å
O ×1 at 0.6999 0.8031 0.9544; neighbours 1 W at 1.78 Å, 1 Cr at 2.10 Å, 1 Mg at 2.18 Å
O ×1 at 0.8023 0.6851 0.5684; neighbours 1 Te at 1.89 Å, 1 Mg at 2.01 Å, 1 W at 2.09 Å
O ×1 at 0.1992 0.6960 0.0412; neighbours 1 W at 1.84 Å, 1 Cr at 2.00 Å, 1 Mg at 2.09 Å
O ×1 at 0.6096 0.4953 0.2628; neighbours 1 W at 1.85 Å, 1 Te at 1.90 Å
O ×1 at 0.3692 0.4954 0.7516; neighbours 1 Te at 1.88 Å, 1 Mg at 1.98 Å, 1 W at 2.10 Å
O ×1 at 0.8054 0.3276 0.9408; neighbours 1 W at 1.90 Å, 1 Cr at 1.92 Å, 1 Mg at 2.00 Å
O ×1 at 0.1988 0.3036 0.4470; neighbours 1 W at 1.84 Å, 1 Te at 1.93 Å
O ×1 at 0.3018 0.1959 0.0472; neighbours 1 Cr at 1.70 Å, 1 W at 2.08 Å
O ×1 at 0.0803 0.9828 0.7488; neighbours 1 Cr at 1.88 Å, 1 W at 1.95 Å, 1 Mg at 2.08 Å
O ×1 at 0.2966 0.7953 0.4476; neighbours 1 Te at 1.88 Å, 1 W at 1.93 Å
Volume 195.7 Å³ per formula unit, formation energy -757 kcal/mol